# Relaxed crystal structures (calculated, from a machine-learned potential, ±0.04 eV/atom)

### LiSm4Mn2Ti2O12
Space group P1 (No. 1), 21 atoms in the conventional cell
Cell: a = 5.454 Å, b = 5.758 Å, c = 7.945 Å, α = 89.16 °, β = 87.18 °, γ = 89.03 °
Li ×1; neighbours 4 O at 1.79–1.98 Å
Sm ×1; neighbours 8 O at 2.30–3.15 Å
Sm ×1; neighbours 9 O at 2.31–3.29 Å
Sm ×1; neighbours 9 O at 2.31–3.29 Å
Sm ×1; neighbours 8 O at 2.27–2.95 Å
Ti ×1; neighbours 6 O at 1.98–2.18 Å
Ti ×1; neighbours 6 O at 1.92–2.05 Å
Mn ×1; neighbours 6 O at 2.05–2.58 Å
Mn ×1; neighbours 6 O at 2.12–2.23 Å
O ×1; neighbours 1 Li at 1.88 Å, 1 Ti at 1.92 Å, 3 Sm at 2.42–3.29 Å, 1 Mn at 2.58 Å
O ×1; neighbours 1 Ti at 2.01 Å, 1 Mn at 2.23 Å, 2 Sm at 2.30 Å
O ×1; neighbours 1 Ti at 1.99 Å, 1 Mn at 2.05 Å, 2 Sm at 2.27–2.35 Å
O ×1; neighbours 1 Ti at 1.98 Å, 1 Mn at 2.20 Å, 3 Sm at 2.31–3.29 Å
O ×1; neighbours 1 Li at 1.79 Å, 1 Ti at 2.10 Å, 1 Mn at 2.20 Å, 3 Sm at 2.32–2.79 Å
O ×1; neighbours 1 Ti at 1.97 Å, 1 Mn at 2.20 Å, 3 Sm at 2.32–2.61 Å
O ×1; neighbours 1 Ti at 2.01 Å, 1 Mn at 2.06 Å, 3 Sm at 2.31–2.75 Å
O ×1; neighbours 1 Ti at 1.97 Å, 1 Mn at 2.17 Å, 3 Sm at 2.31–2.64 Å
O ×1; neighbours 1 Ti at 2.05 Å, 1 Mn at 2.20 Å, 3 Sm at 2.33–2.92 Å
O ×1; neighbours 1 Li at 1.84 Å, 1 Mn at 2.07 Å, 1 Ti at 2.18 Å, 3 Sm at 2.41–2.95 Å
O ×1; neighbours 1 Ti at 1.94 Å, 1 Mn at 2.12 Å, 3 Sm at 2.35–3.15 Å
O ×1; neighbours 1 Li at 1.98 Å, 1 Ti at 2.10 Å, 1 Mn at 2.24 Å, 3 Sm at 2.30–3.16 Å
Volume 249.1 Å³ per formula unit, formation energy −3.155 eV/atom

---

### PbUI6
Space group P-31c (No. 163), 16 atoms in the conventional cell
Cell: a = 7.478 Å, c = 13.852 Å
U ×2; neighbours 6 I at 2.99 Å
Pb ×2; neighbours 6 I at 3.19 Å
I ×12; neighbours 1 U at 2.99 Å, 1 Pb at 3.19 Å
Volume 335.5 Å³ per formula unit, formation energy −0.892 eV/atom
Same arrangement of atoms: CaThI6, CaUI6, SnUI6, ThGeI6

---

### Tl3Sb8O24
Space group P1 (No. 1), 35 atoms in the conventional cell
Cell: a = 7.222 Å, b = 7.313 Å, c = 12.375 Å, α = 91.61 °, β = 105.25 °, γ = 119.54 °
Tl ×1; neighbours 5 O at 2.85–3.13 Å
Tl ×1; neighbours 4 O at 2.28–3.13 Å, 1 Tl at 2.83 Å
Tl ×1; neighbours 5 O at 2.31–2.64 Å, 1 Tl at 2.83 Å
Sb ×1; neighbours 6 O at 1.93–2.04 Å
Sb ×1; neighbours 6 O at 1.92–2.04 Å
Sb ×1; neighbours 6 O at 1.90–2.06 Å
Sb ×1; neighbours 6 O at 1.91–2.04 Å
Sb ×1; neighbours 6 O at 1.91–2.02 Å
Sb ×1; neighbours 6 O at 1.89–1.99 Å
Sb ×1; neighbours 6 O at 1.92–2.04 Å
Sb ×1; neighbours 6 O at 1.92–2.02 Å
O ×1; neighbours 2 Sb at 1.92–1.94 Å, 1 Tl at 3.13 Å
O ×1; neighbours 2 Sb at 1.92–1.94 Å
O ×1; neighbours 2 Sb at 2.04–2.06 Å
O ×1; neighbours 2 Sb at 1.91–1.93 Å, 1 Tl at 2.96 Å
O ×1; neighbours 2 Sb at 1.91 Å, 1 Tl at 3.13 Å
O ×1; neighbours 2 Sb at 1.91 Å
O ×1; neighbours 2 Sb at 1.92 Å, 1 Tl at 3.13 Å
O ×1; neighbours 2 Sb at 1.97–1.98 Å
O ×1; neighbours 2 Sb at 1.98–2.02 Å
O ×1; neighbours 2 Sb at 1.99–2.00 Å, 1 Tl at 2.28 Å
O ×1; neighbours 2 Sb at 1.99 Å, 1 Tl at 2.31 Å
O ×1; neighbours 2 Sb at 1.89–1.94 Å, 1 Tl at 3.11 Å
O ×1; neighbours 2 Sb at 1.99–2.02 Å
O ×1; neighbours 2 Sb at 1.92 Å, 1 Tl at 2.85 Å
O ×1; neighbours 2 Sb at 1.91–1.97 Å
O ×1; neighbours 2 Sb at 1.94 Å, 1 Tl at 2.64 Å
O ×1; neighbours 2 Sb at 1.95–2.00 Å, 1 Tl at 2.49 Å
O ×1; neighbours 2 Sb at 1.92–1.94 Å
O ×1; neighbours 2 Sb at 1.98 Å, 1 Tl at 2.31 Å
O ×1; neighbours 2 Sb at 2.02 Å, 1 Tl at 2.32 Å
O ×1; neighbours 2 Sb at 1.90–1.94 Å
O ×1; neighbours 2 Sb at 2.00–2.04 Å
O ×1; neighbours 2 Sb at 1.99 Å, 1 Tl at 2.33 Å
O ×1; neighbours 2 Sb at 1.98–2.04 Å, 1 Tl at 2.48 Å
Volume 538.8 Å³ per formula unit, formation energy −1.210 eV/atom